Rb2AgCeR6 in Fm-3m (No. 225): R = F, Cl, Br and I (calculated, from a machine-learned potential, ±0.7 kcal/mol per atom)

{"compound": "Rb2AgCeF6", "a (Å)": "9.308", "volume per formula unit (Å³)": "201.6", "formation energy from the elements (kcal/mol)": "-708"}
{"compound": "Rb2AgCeCl6", "a (Å)": "10.774", "volume per formula unit (Å³)": "312.6", "formation energy from the elements (kcal/mol)": "-483"}
{"compound": "Rb2AgCeBr6", "a (Å)": "11.285", "volume per formula unit (Å³)": "359.3", "formation energy from the elements (kcal/mol)": "-405"}
{"compound": "Rb2AgCeI6", "a (Å)": "12.069", "volume per formula unit (Å³)": "439.5", "formation energy from the elements (kcal/mol)": "-317"}